# Crystal structures (calculated, ±0.03 eV/atom)

Mn12O7F17
Space group P1 (No. 1), 36 atoms in the conventional cell
Cell: a = 4.711 Å, b = 5.775 Å, c = 15.340 Å, α = 89.32 °, β = 89.59 °, γ = 86.38 °
Mn ×1 at 0.9518 0.1623 0.5876; neighbours 2 O at 1.85 Å, 4 F at 1.99–2.21 Å
Mn ×1 at 0.0019 0.8270 0.7553; neighbours 4 F at 2.07–2.15 Å, 2 O at 2.14–2.27 Å
Mn ×1 at 0.0597 0.1900 0.9232; neighbours 3 F at 2.00–2.12 Å, 2 O at 2.00–2.14 Å
Mn ×1 at 0.9647 0.1806 0.2520; neighbours 2 O at 1.83–1.86 Å, 4 F at 1.99–2.24 Å
Mn ×1 at 0.9833 0.8583 0.4143; neighbours 5 F at 2.03–2.19 Å, 1 O at 2.09 Å
Mn ×1 at 0.9927 0.8685 0.0788; neighbours 1 O at 1.80 Å, 5 F at 1.93–2.21 Å
Mn ×1 at 0.5166 0.3390 0.4192; neighbours 2 O at 1.85 Å, 4 F at 1.99–2.21 Å
Mn ×1 at 0.5353 0.3391 0.0829; neighbours 3 O at 1.87–1.90 Å, 3 F at 2.17–2.21 Å
Mn ×1 at 0.5031 0.3381 0.7490; neighbours 2 O at 1.86–1.91 Å, 4 F at 1.97–2.10 Å
Mn ×1 at 0.5032 0.6223 0.9140; neighbours 2 O at 1.86 Å, 4 F at 1.92–2.16 Å
Mn ×1 at 0.4940 0.6511 0.5818; neighbours 5 F at 2.03–2.17 Å, 1 O at 2.10 Å
Mn ×1 at 0.4973 0.6581 0.2463; neighbours 5 F at 2.04–2.20 Å, 1 O at 2.07 Å
O ×1 at 0.7503 0.1285 0.6903; neighbours 3 Mn at 1.85–2.27 Å
O ×1 at 0.7596 0.1421 0.3550; neighbours 3 Mn at 1.85–2.09 Å
O ×1 at 0.7914 0.1128 0.0313; neighbours 3 Mn at 1.80–2.14 Å
O ×1 at 0.7118 0.3644 0.5233; neighbours 3 Mn at 1.85–2.10 Å
O ×1 at 0.7194 0.3772 0.1900; neighbours 3 Mn at 1.83–2.07 Å
O ×1 at 0.3374 0.3910 0.9787; neighbours 3 Mn at 1.86–2.00 Å
O ×1 at 0.2940 0.5727 0.8139; neighbours 3 Mn at 1.87–2.14 Å
F ×1 at 0.7479 0.8461 0.8663; neighbours 2 Mn at 1.92–2.07 Å
F ×1 at 0.7549 0.8803 0.5272; neighbours 3 Mn at 2.03–2.15 Å
F ×1 at 0.7779 0.8808 0.1862; neighbours 3 Mn at 1.93–2.24 Å
F ×1 at 0.7619 0.3537 0.8489; neighbours 3 Mn at 1.97–2.16 Å
F ×1 at 0.7246 0.6111 0.6950; neighbours 3 Mn at 2.06–2.10 Å
F ×1 at 0.7187 0.6304 0.3601; neighbours 3 Mn at 2.04–2.17 Å
F ×1 at 0.7537 0.6231 0.0190; neighbours 3 Mn at 2.00–2.21 Å
F ×1 at 0.2497 0.3938 0.6471; neighbours 3 Mn at 1.98–2.21 Å
F ×1 at 0.2643 0.6000 0.4662; neighbours 3 Mn at 2.00–2.12 Å
F ×1 at 0.2613 0.6276 0.1293; neighbours 3 Mn at 1.98–2.17 Å
F ×1 at 0.2679 0.3925 0.3160; neighbours 3 Mn at 1.99–2.20 Å
F ×1 at 0.2562 0.0891 0.8062; neighbours 3 Mn at 2.09–2.15 Å
F ×1 at 0.2067 0.1197 0.4838; neighbours 3 Mn at 2.00–2.21 Å
F ×1 at 0.2038 0.9009 0.6347; neighbours 3 Mn at 1.99–2.13 Å
F ×1 at 0.2479 0.8814 0.9797; neighbours 3 Mn at 1.93–2.12 Å
F ×1 at 0.2195 0.1326 0.1493; neighbours 3 Mn at 1.99–2.21 Å
F ×1 at 0.2155 0.9140 0.2983; neighbours 3 Mn at 2.01–2.11 Å
Volume 416.5 Å³ per formula unit, formation energy -2.558 eV/atom

---

Mn3OF5
Space group P1 (No. 1), 18 atoms in the conventional cell
Cell: a = 4.794 Å, b = 5.747 Å, c = 7.982 Å, α = 87.41 °, β = 89.31 °, γ = 89.31 °
Mn ×1 at 0.5072 0.5113 0.9930; neighbours 1 O at 1.81 Å, 5 F at 1.97–2.05 Å
Mn ×1 at 0.4993 0.1766 0.3302; neighbours 6 F at 2.04–2.17 Å
Mn ×1 at 0.5273 0.8180 0.6717; neighbours 2 O at 1.78–1.95 Å, 4 F at 2.00–2.21 Å
Mn ×1 at 0.9829 0.6844 0.3512; neighbours 1 O at 2.03 Å, 5 F at 2.10–2.18 Å
Mn ×1 at 0.9811 0.3446 0.6657; neighbours 1 O at 2.04 Å, 5 F at 2.06–2.28 Å
Mn ×1 at 0.9943 0.9735 0.9861; neighbours 5 F at 2.08–2.32 Å, 1 O at 2.10 Å
O ×1 at 0.7788 0.6374 0.5744; neighbours 3 Mn at 1.78–2.04 Å
O ×1 at 0.6760 0.7653 0.8966; neighbours 3 Mn at 1.81–2.10 Å
F ×1 at 0.8200 0.9853 0.2286; neighbours 3 Mn at 2.06–2.10 Å
F ×1 at 0.7933 0.2798 0.9011; neighbours 3 Mn at 2.05–2.09 Å
F ×1 at 0.6978 0.4813 0.2164; neighbours 3 Mn at 2.01–2.16 Å
F ×1 at 0.6970 0.1262 0.5644; neighbours 3 Mn at 2.06–2.11 Å
F ×1 at 0.3218 0.8684 0.4497; neighbours 3 Mn at 2.05–2.15 Å
F ×1 at 0.2902 0.5203 0.7838; neighbours 3 Mn at 1.98–2.21 Å
F ×1 at 0.3155 0.2317 0.0840; neighbours 3 Mn at 1.97–2.32 Å
F ×1 at 0.1872 0.3713 0.4307; neighbours 3 Mn at 2.04–2.11 Å
F ×1 at 0.2186 0.0184 0.7585; neighbours 3 Mn at 2.00–2.28 Å
F ×1 at 0.2117 0.7063 0.1140; neighbours 3 Mn at 2.05–2.18 Å
Volume 109.8 Å³ per formula unit, formation energy -2.732 eV/atom

---

Mn2O3F
Space group Cmcm (No. 63), 48 atoms in the conventional cell
Cell: a = 5.863 Å, b = 12.957 Å, c = 6.236 Å
Mn ×8 at 0.2514 0.6253 0.7500; neighbours 4 O at 1.91 Å, 2 F at 2.03 Å
Mn ×4 at 0.0000 0.8739 0.7500; neighbours 2 F at 1.82 Å, 4 O at 1.88 Å
Mn ×4 at 0.5000 0.1218 0.2500; neighbours 6 O at 1.90–2.03 Å
O ×4 at 0.5000 0.0294 0.7500; neighbours 3 Mn at 1.93–1.96 Å
O ×16 at 0.7521 0.1245 0.0585; neighbours 3 Mn at 1.88–1.92 Å
O ×4 at 0.5000 0.7212 0.7500; neighbours 3 Mn at 1.91–2.03 Å
F ×4 at 0.0000 0.0153 0.7500; neighbours 3 Mn at 1.83–2.04 Å
F ×4 at 0.0000 0.7333 0.7500; neighbours 3 Mn at 1.82–2.03 Å
Volume 59.2 Å³ per formula unit, formation energy -2.021 eV/atom

---

Mn6OF11
Space group P1 (No. 1), 36 atoms in the conventional cell
Cell: a = 4.857 Å, b = 5.748 Å, c = 15.919 Å, α = 89.84 °, β = 89.76 °, γ = 88.98 °
Mn ×1 at 0.0057 0.8276 0.5920; neighbours 5 F at 2.06–2.18 Å, 1 O at 2.11 Å
Mn ×1 at 0.0120 0.1384 0.7485; neighbours 1 O at 1.81 Å, 5 F at 1.96–2.09 Å
Mn ×1 at 0.0166 0.8145 0.9120; neighbours 1 O at 2.02 Å, 5 F at 2.07–2.20 Å
Mn ×1 at 0.9970 0.8335 0.2492; neighbours 6 F at 2.06–2.15 Å
Mn ×1 at 0.0001 0.1671 0.4195; neighbours 6 F at 2.07–2.17 Å
Mn ×1 at 0.9996 0.1706 0.0777; neighbours 6 F at 2.07–2.17 Å
Mn ×1 at 0.5031 0.6713 0.4194; neighbours 6 F at 2.06–2.17 Å
Mn ×1 at 0.5085 0.6680 0.0806; neighbours 6 F at 2.05–2.15 Å
Mn ×1 at 0.4668 0.6729 0.7537; neighbours 2 O at 1.77–1.96 Å, 4 F at 1.99–2.28 Å
Mn ×1 at 0.5066 0.3405 0.9095; neighbours 1 O at 2.08 Å, 5 F at 2.09–2.21 Å
Mn ×1 at 0.4878 0.3298 0.5868; neighbours 6 F at 2.05–2.23 Å
Mn ×1 at 0.4960 0.3311 0.2500; neighbours 6 F at 2.07–2.17 Å
O ×1 at 0.2202 0.9068 0.7029; neighbours 3 Mn at 1.81–2.11 Å
O ×1 at 0.3068 0.6199 0.8519; neighbours 3 Mn at 1.77–2.08 Å
F ×1 at 0.2289 0.8929 0.3595; neighbours 3 Mn at 2.06–2.14 Å
F ×1 at 0.2320 0.8921 0.0240; neighbours 3 Mn at 2.05–2.12 Å
F ×1 at 0.2107 0.1218 0.8566; neighbours 3 Mn at 1.98–2.20 Å
F ×1 at 0.2341 0.0984 0.5278; neighbours 3 Mn at 2.06–2.18 Å
F ×1 at 0.2235 0.1108 0.1918; neighbours 3 Mn at 2.07–2.15 Å
F ×1 at 0.2496 0.3942 0.6947; neighbours 3 Mn at 2.07–2.15 Å
F ×1 at 0.2570 0.5995 0.5267; neighbours 3 Mn at 2.06–2.13 Å
F ×1 at 0.2725 0.3932 0.3621; neighbours 3 Mn at 2.08–2.17 Å
F ×1 at 0.2743 0.6102 0.1916; neighbours 3 Mn at 2.06–2.13 Å
F ×1 at 0.2838 0.3910 0.0239; neighbours 3 Mn at 2.07–2.15 Å
F ×1 at 0.7549 0.5918 0.9746; neighbours 3 Mn at 2.07–2.17 Å
F ×1 at 0.7509 0.3725 0.7926; neighbours 3 Mn at 1.96–2.28 Å
F ×1 at 0.6795 0.6363 0.6469; neighbours 3 Mn at 1.99–2.23 Å
F ×1 at 0.7283 0.3939 0.4791; neighbours 3 Mn at 2.07–2.14 Å
F ×1 at 0.7351 0.3941 0.1415; neighbours 3 Mn at 2.07–2.14 Å
F ×1 at 0.7295 0.6059 0.3082; neighbours 3 Mn at 2.08–2.17 Å
F ×1 at 0.7633 0.8882 0.8042; neighbours 3 Mn at 2.08–2.15 Å
F ×1 at 0.7732 0.8913 0.4796; neighbours 3 Mn at 2.08–2.17 Å
F ×1 at 0.7853 0.1273 0.6439; neighbours 3 Mn at 2.00–2.17 Å
F ×1 at 0.7702 0.0996 0.9680; neighbours 3 Mn at 2.09–2.20 Å
F ×1 at 0.7702 0.8977 0.1388; neighbours 3 Mn at 2.07–2.17 Å
F ×1 at 0.7664 0.1054 0.3102; neighbours 3 Mn at 2.07–2.14 Å
Volume 222.2 Å³ per formula unit, formation energy -2.857 eV/atom

---

# Crystal structures (±0.7 kcal/mol per atom)

### Mn12O7F17
Space group P1 (No. 1), 36 atoms in the conventional cell
Cell: a = 5.174 Å, b = 5.624 Å, c = 14.142 Å, α = 86.31 °, β = 88.48 °, γ = 88.84 °
Mn ×1 at 0.9953 0.0707 0.0018
Mn ×1 at 0.0040 0.5725 0.1761
Mn ×1 at 0.9774 0.1002 0.3347
Mn ×1 at 0.0338 0.5817 0.5017
Mn ×1 at 0.9699 0.0828 0.6679
Mn ×1 at 0.0236 0.5878 0.8389
Mn ×1 at 0.5059 0.8526 0.1743
Mn ×1 at 0.4936 0.4578 0.0069
Mn ×1 at 0.4989 0.4200 0.6669
Mn ×1 at 0.5065 0.8995 0.4999
Mn ×1 at 0.5159 0.3851 0.3293
Mn ×1 at 0.4879 0.9301 0.8322
O ×1 at 0.6687 0.1339 0.4089
O ×1 at 0.6307 0.1643 0.7413
O ×1 at 0.7014 0.6374 0.1069
O ×1 at 0.8304 0.3493 0.2616
O ×1 at 0.3411 0.6960 0.9091
O ×1 at 0.3608 0.6547 0.5762
O ×1 at 0.3336 0.5980 0.2428
F ×1 at 0.8403 0.8521 0.2530
F ×1 at 0.6405 0.1086 0.0877
F ×1 at 0.8393 0.8644 0.5697
F ×1 at 0.8174 0.8846 0.9008
F ×1 at 0.8044 0.3676 0.5853
F ×1 at 0.8229 0.3660 0.9307
F ×1 at 0.6848 0.6590 0.7505
F ×1 at 0.6728 0.6446 0.4220
F ×1 at 0.1566 0.3438 0.0805
F ×1 at 0.1981 0.3600 0.4032
F ×1 at 0.1619 0.3819 0.7288
F ×1 at 0.1672 0.8795 0.4172
F ×1 at 0.1705 0.8282 0.0944
F ×1 at 0.1920 0.8736 0.7516
F ×1 at 0.3211 0.1437 0.5760
F ×1 at 0.3218 0.1783 0.9169
F ×1 at 0.3090 0.0894 0.2539
Volume 410.4 Å³ per formula unit, formation energy −2133 kcal/mol

### Mn12O5F19
Space group P1 (No. 1), 36 atoms in the conventional cell
Cell: a = 4.823 Å, b = 5.648 Å, c = 15.627 Å, α = 88.55 °, β = 88.86 °, γ = 86.46 °
Mn ×1 at 0.9904 0.1569 0.4170
Mn ×1 at 0.0068 0.8276 0.2399
Mn ×1 at 0.0003 0.1705 0.0787
Mn ×1 at 0.0965 0.2458 0.7467
Mn ×1 at 0.0131 0.7769 0.5906
Mn ×1 at 0.0017 0.8614 0.9094
Mn ×1 at 0.4978 0.3011 0.5878
Mn ×1 at 0.5250 0.3783 0.9248
Mn ×1 at 0.4934 0.3265 0.2545
Mn ×1 at 0.4918 0.6769 0.0832
Mn ×1 at 0.5204 0.6285 0.4129
Mn ×1 at 0.4808 0.6358 0.7510
O ×1 at 0.2270 0.9084 0.1252
O ×1 at 0.2536 0.5447 0.6648
O ×1 at 0.3076 0.4341 0.8291
O ×1 at 0.7213 0.4092 0.0299
O ×1 at 0.7184 0.3994 0.3611
F ×1 at 0.2102 0.0995 0.3023
F ×1 at 0.2175 0.0651 0.6352
F ×1 at 0.2254 0.1505 0.9728
F ×1 at 0.2566 0.8531 0.4687
F ×1 at 0.2461 0.9261 0.8039
F ×1 at 0.2418 0.4118 0.1425
F ×1 at 0.2575 0.6098 0.3142
F ×1 at 0.2739 0.3751 0.4742
F ×1 at 0.2868 0.6428 0.9764
F ×1 at 0.6915 0.6320 0.1908
F ×1 at 0.7287 0.5770 0.5233
F ×1 at 0.7322 0.6542 0.8503
F ×1 at 0.7278 0.3376 0.6978
F ×1 at 0.7723 0.1246 0.1834
F ×1 at 0.7796 0.0673 0.5281
F ×1 at 0.7516 0.8815 0.3563
F ×1 at 0.7582 0.9081 0.0215
F ×1 at 0.7860 0.1684 0.8652
F ×1 at 0.7105 0.8334 0.6867
Volume 424.7 Å³ per formula unit, formation energy −2214 kcal/mol